Crystal structure (calculated, from a machine-learned potential, ±0.03 eV per atom)

CaMo2O4
Space group C2/m (No. 12), 28 atoms in the conventional cell
Cell: a = 12.437 Å, b = 2.877 Å, c = 10.293 Å, β = 125.91 °
Ca ×4 at 0.6044 0.0000 0.6762
Mo ×4 at 0.8293 0.5000 0.6306
Mo ×4 at 0.8765 0.0000 0.9966
O ×4 at 0.1858 0.0000 0.2402
O ×4 at 0.0231 0.5000 0.8242
O ×4 at 0.8884 0.0000 0.5208
O ×4 at 0.7264 0.5000 0.8833
Volume 74.6 Å³ per formula unit, formation energy -14.46 eV per formula unit